Relaxed crystal structures (calculated, ±0.05 eV per atom)

### Pd6SnAs
Space group R-3m (No. 166), 24 atoms in the conventional cell
Cell: a = 4.426 Å, c = 21.368 Å
Sn ×3 at 0.3333 0.6667 0.1667; neighbours 14 Pd at 2.77–3.04 Å
As ×3 at 0.6667 0.3333 0.3333; neighbours 14 Pd at 2.50–3.19 Å
Pd ×6 at 0.3333 0.6667 0.0365; neighbours 3 As at 2.67 Å, 10 Pd at 2.69–3.08 Å, 1 Sn at 2.78 Å
Pd ×6 at 0.6667 0.3333 0.2162; neighbours 1 As at 2.50 Å, 10 Pd at 2.62–3.32 Å, 3 Sn at 2.77 Å
Pd ×6 at 0.6667 0.3333 0.0894; neighbours 8 Pd at 2.62–2.79 Å, 3 Sn at 3.04 Å, 3 As at 3.19 Å
Volume 120.8 Å³ per formula unit, formation energy -3.29 eV per formula unit
Same arrangement of atoms: Pd6GeBi, Pd6PbAs

### SrPd2As2
Space group I4/mmm (No. 139), 10 atoms in the conventional cell
Cell: a = 4.352 Å, c = 10.183 Å
Sr ×2 at 0.5000 0.5000 0.5000; neighbours 10 As at 3.32–3.84 Å, 8 Pd at 3.35 Å, 4 Sr at 4.35 Å
As ×4 at 0.5000 0.5000 0.1224; neighbours 1 As at 2.49 Å, 4 Pd at 2.53 Å, 5 Sr at 3.32–3.84 Å
Pd ×4 at 0.0000 0.5000 0.2500; neighbours 4 As at 2.53 Å, 4 Pd at 3.08 Å, 4 Sr at 3.35 Å
Volume 96.4 Å³ per formula unit, formation energy -4.19 eV per formula unit
Same arrangement of atoms: YbRu2Si2, NpRu2Si2, CePd2As2, TbRh2Si2

### TbPdAs
Space group Pnma (No. 62), 12 atoms in the conventional cell
Cell: a = 6.995 Å, b = 4.117 Å, c = 7.862 Å
Tb ×4 at 0.5277 0.7500 0.6924; neighbours 6 As at 2.90–3.86 Å, 6 Pd at 3.04–3.33 Å, 6 Tb at 3.61–4.12 Å
As ×4 at 0.2531 0.7500 0.1180; neighbours 4 Pd at 2.60–2.80 Å, 6 Tb at 2.90–3.86 Å
Pd ×4 at 0.6486 0.7500 0.0638; neighbours 4 As at 2.60–2.80 Å, 6 Tb at 3.04–3.33 Å, 2 Pd at 3.09 Å
Volume 56.6 Å³ per formula unit, formation energy -3.99 eV per formula unit

### TiPdAs
Space group P-62m (No. 189), 9 atoms in the conventional cell
Cell: a = 6.529 Å, c = 3.765 Å
Ti ×3 at 0.5937 0.0000 0.0000; neighbours 5 As at 2.65–2.73 Å, 6 Pd at 2.87–2.99 Å, 6 Ti at 3.43–3.77 Å
As ×2 at 0.3333 0.6667 0.5000; neighbours 3 Pd at 2.45 Å, 6 Ti at 2.73 Å
As ×1 at 0.0000 0.0000 0.0000; neighbours 6 Pd at 2.54 Å, 3 Ti at 2.65 Å
Pd ×3 at 0.2610 0.0000 0.5000; neighbours 4 As at 2.45–2.54 Å, 6 Ti at 2.87–2.99 Å, 2 Pd at 2.95 Å
Volume 46.3 Å³ per formula unit, formation energy -2.47 eV per formula unit
Same arrangement of atoms: MgDyIn, MgPrAg, MgNdIn, TbNiZn

### PmAs3
Space group Pm-3m (No. 221), 4 atoms in the conventional cell
Cell: a = 4.346 Å
Pm ×1 at 0.0000 0.0000 0.0000; neighbours 12 As at 3.07 Å, 6 Pm at 4.35 Å
As ×3 at 0.0000 0.5000 0.5000; neighbours 4 Pm at 3.07 Å
Volume 82.1 Å³ per formula unit, formation energy -2.56 eV per formula unit

### PrAs2
Space group P2_1/c (No. 14), 12 atoms in the conventional cell
Cell: a = 4.118 Å, b = 6.799 Å, c = 10.463 Å, β = 106.85 °
Pr ×4 at 0.4124 0.8137 0.6394; neighbours 10 As at 2.99–3.96 Å, 6 Pr at 4.06–4.55 Å
As ×4 at 0.7735 0.8769 0.9497; neighbours 2 As at 2.48–2.50 Å, 5 Pr at 3.08–3.96 Å
As ×4 at 0.9607 0.1438 0.6719; neighbours 1 As at 2.48 Å, 5 Pr at 2.99–3.19 Å
Volume 70.1 Å³ per formula unit, formation energy -3.54 eV per formula unit

### Pr2ZnAs4
Space group Pm (No. 6), 7 atoms in the conventional cell
Cell: a = 3.980 Å, b = 3.938 Å, c = 10.102 Å, β = 91.07 °
Pr ×1 at 0.0111 0.0000 0.2577; neighbours 8 As at 2.99–3.18 Å, 2 Zn at 3.27 Å, 4 Pr at 3.94–3.98 Å
Pr ×1 at 0.4880 0.5000 0.7420; neighbours 8 As at 3.00–3.18 Å, 2 Zn at 3.27 Å, 4 Pr at 3.94–3.98 Å
Zn ×1 at 0.5001 0.0000 0.9999; neighbours 4 As at 2.50 Å, 4 Pr at 3.27 Å
As ×1 at 0.9928 0.0000 0.8479; neighbours 2 Zn at 2.51 Å, 4 Pr at 3.00 Å
As ×1 at 0.5071 0.5000 0.1527; neighbours 2 Zn at 2.50 Å, 4 Pr at 2.99 Å
As ×1 at 0.5429 0.0000 0.4967; neighbours 2 As at 2.57 Å, 4 Pr at 3.08–3.18 Å
As ×1 at 0.9580 0.5000 0.5030; neighbours 2 As at 2.57 Å, 4 Pr at 3.08–3.18 Å
Volume 158.3 Å³ per formula unit, formation energy -7.47 eV per formula unit

### PrZn3As3
Space group Pm (No. 6), 14 atoms in the conventional cell
Cell: a = 4.147 Å, b = 20.348 Å, c = 4.156 Å, β = 119.92 °
Pr ×2 at 0.0110 0.2500 0.0019; neighbours 6 As at 2.97–2.99 Å, 6 Zn at 3.56–3.59 Å, 6 Pr at 4.15 Å
Zn ×2 at 0.6858 0.6201 0.3389; neighbours 4 As at 2.49–2.56 Å, 3 Pr at 3.56–3.59 Å
Zn ×2 at 0.3499 0.8800 0.6661; neighbours 4 As at 2.49–2.56 Å, 3 Pr at 3.56–3.59 Å
Zn ×1 at 0.6053 0.0000 0.3793; neighbours 3 As at 2.38–2.43 Å
Zn ×1 at 0.2272 0.5000 0.6076; neighbours 3 As at 2.38–2.43 Å
As ×2 at 0.6802 0.1630 0.3342; neighbours 3 Zn at 2.54–2.56 Å, 3 Pr at 2.97–2.99 Å
As ×2 at 0.3480 0.3370 0.6701; neighbours 3 Zn at 2.53–2.56 Å, 3 Pr at 2.97–2.99 Å
As ×1 at 0.2683 0.0000 0.7172; neighbours 5 Zn at 2.38–2.49 Å
As ×1 at 0.5522 0.5000 0.2696; neighbours 5 Zn at 2.38–2.49 Å
Volume 152.0 Å³ per formula unit, formation energy -4.83 eV per formula unit

### PtAs2
Space group Pa-3 (No. 205), 12 atoms in the conventional cell
Cell: a = 5.955 Å
As ×8 at 0.8831 0.8831 0.8831; neighbours 1 As at 2.41 Å, 3 Pt at 2.48 Å
Pt ×4 at 0.5000 0.5000 0.5000; neighbours 6 As at 2.48 Å
Volume 52.8 Å³ per formula unit, formation energy -1.74 eV per formula unit
Same arrangement of atoms: AuSb2, NiAs2, RhSe2, CuSe2

### Pt3As
Space group P-1 (No. 2), 8 atoms in the conventional cell
Cell: a = 5.325 Å, b = 5.363 Å, c = 5.725 Å, α = 64.40 °, β = 87.16 °, γ = 61.01 °
As ×2 at 0.3016 0.1241 0.2157; neighbours 8 Pt at 2.40–3.02 Å
Pt ×2 at 0.2337 0.9170 0.7186; neighbours 3 As at 2.41–2.96 Å, 7 Pt at 2.71–3.13 Å
Pt ×2 at 0.6811 0.3464 0.7478; neighbours 2 As at 2.40–2.98 Å, 7 Pt at 2.69–2.84 Å
Pt ×2 at 0.1313 0.4562 0.7374; neighbours 3 As at 2.43–3.02 Å, 8 Pt at 2.69–3.37 Å
Volume 63.1 Å³ per formula unit, formation energy -0.47 eV per formula unit

### PtAsS
Space group P2_13 (No. 198), 12 atoms in the conventional cell
Cell: a = 5.933 Å
As ×4 at 0.1154 0.8846 0.3846; neighbours 1 S at 2.31 Å, 3 Pt at 2.48 Å
Pt ×4 at 0.5001 0.4999 0.9999; neighbours 3 As at 2.48 Å, 3 S at 2.49 Å
S ×4 at 0.8908 0.1092 0.6092; neighbours 1 As at 2.31 Å, 3 Pt at 2.49 Å
Volume 52.2 Å³ per formula unit, formation energy -1.20 eV per formula unit
Same arrangement of atoms: PtSbTe, RhAsS, CoSeS, CoAsSe

### SmPtAs
Space group P6_3/mmc (No. 194), 12 atoms in the conventional cell
Cell: a = 4.270 Å, c = 15.463 Å
Sm ×2 at 0.0000 0.0000 0.0000; neighbours 6 As at 3.07 Å, 6 Pt at 3.20 Å, 8 Sm at 3.87–4.27 Å
Sm ×2 at 0.0000 0.0000 0.7500; neighbours 6 Pt at 3.07 Å, 6 As at 3.19 Å, 8 Sm at 3.87–4.27 Å
As ×4 at 0.6667 0.3333 0.3813; neighbours 3 Pt at 2.47 Å, 6 Sm at 3.07–3.19 Å
Pt ×4 at 0.6667 0.3333 0.8684; neighbours 3 As at 2.47 Å, 6 Sm at 3.07–3.20 Å
Volume 61.0 Å³ per formula unit, formation energy -4.06 eV per formula unit
Same arrangement of atoms: TmNiAs, TmNiP, YPtAs, PrNiAs

### SrPt2As2
Space group C2/m (No. 12), 20 atoms in the conventional cell
Cell: a = 6.210 Å, b = 6.424 Å, c = 9.766 Å, β = 90.86 °
Sr ×4 at 0.2491 0.0000 0.2526; neighbours 9 Pt at 3.21–3.57 Å, 9 As at 3.22–3.71 Å, 4 Sr at 4.47 Å
As ×4 at 0.7739 0.5000 0.8734; neighbours 5 Pt at 2.49–2.60 Å, 5 Sr at 3.22–3.71 Å
As ×4 at 0.0000 0.7508 0.5000; neighbours 4 Pt at 2.51 Å, 4 Sr at 3.28–3.30 Å
Pt ×4 at 0.0000 0.7822 0.0000; neighbours 4 As at 2.54–2.60 Å, 3 Pt at 2.80–3.13 Å, 4 Sr at 3.21–3.45 Å
Pt ×4 at 0.7526 0.5000 0.6181; neighbours 5 As at 2.49–2.52 Å, 5 Sr at 3.32–3.57 Å
Volume 97.4 Å³ per formula unit, formation energy -3.85 eV per formula unit

### SrPt4As6
Space group C2/c (No. 15), 44 atoms in the conventional cell
Cell: a = 8.557 Å, b = 8.311 Å, c = 11.927 Å, β = 90.98 °
Sr ×4 at 0.5000 0.0977 0.2500; neighbours 6 Pt at 2.93–3.13 Å, 10 As at 3.41–3.86 Å
As ×8 at 0.8835 0.9807 0.8084; neighbours 1 As at 2.45 Å, 3 Pt at 2.48–2.50 Å, 2 Sr at 3.41–3.71 Å
As ×8 at 0.2487 0.8719 0.4439; neighbours 1 As at 2.43 Å, 3 Pt at 2.44–2.48 Å, 2 Sr at 3.70–3.86 Å
As ×8 at 0.3697 0.2467 0.5546; neighbours 1 As at 2.41 Å, 3 Pt at 2.43–2.47 Å, 1 Sr at 3.84 Å
Pt ×8 at 0.2866 0.7912 0.2497; neighbours 4 As at 2.44–2.50 Å, 2 Sr at 2.93–3.13 Å
Pt ×4 at 0.5000 0.0000 0.0000; neighbours 4 As at 2.43–2.48 Å, 2 Sr at 3.09 Å
Pt ×4 at 0.5000 0.5000 0.0000; neighbours 6 As at 2.47 Å
Volume 212.0 Å³ per formula unit, formation energy -7.71 eV per formula unit